Crystal structure (computed, machine-learned potential, ±4 kJ/mol per atom)

GdPaO4
Space group I4_1/amd (No. 141), 24 atoms in the conventional cell, origin choice 2
Cell: a = 5.385 Å, c = 10.713 Å
Gd ×4 at 0.0000 0.2500 0.3750; neighbours 8 O at 2.37 Å
Pa ×4 at 0.0000 0.2500 0.8750; neighbours 8 O at 2.29 Å
O ×16 at 0.2370 0.0000 0.0000; neighbours 2 Pa at 2.29 Å, 2 Gd at 2.37 Å
Volume 77.7 Å³ per formula unit, formation energy -2345 kJ/mol
Same arrangement of atoms: NdPaO4, NaYF4, YUO4, HoPaO4